Lowest-energy products of mixtures of solids, 0 K (computed, machine-learned potential)

As2S3 + 3 Sr = 2 As + 3 SrS   -323 ± 6 kcal/mol
RbBr + Tm: no products of lower energy found
HoBr3 + NbBr5: no products of lower energy found
4 As2O3 + 12 Co = 4 CoAs + CoAs2 + Co7As2O12   -137 ± 15 kcal/mol
5 AsF3 + 3 Ta = 5 As + 3 TaF5   -341 ± 10 kcal/mol
AlCl3 + CrCl3: no products of lower energy found